# Crystal structures (calculated, from a machine-learned potential, ±1.2 kcal/mol per atom)

KMg6C
Space group Amm2 (No. 38), 16 atoms in the conventional cell
Cell: a = 3.125 Å, b = 8.775 Å, c = 14.718 Å
K ×2 at 0.0000 0.5000 0.6712
Mg ×4 at 0.0000 0.8172 0.9252
Mg ×4 at 0.5000 0.6536 0.0879
Mg ×2 at 0.5000 0.5000 0.8933
Mg ×2 at 0.5000 0.5000 0.2596
C ×2 at 0.0000 0.5000 0.1497
Volume 201.8 Å³ per formula unit, formation energy 66 kcal/mol

KMg14C
Space group P1 (No. 1), 16 atoms in the conventional cell
Cell: a = 6.071 Å, b = 6.078 Å, c = 11.630 Å, α = 79.93 °, β = 87.83 °, γ = 62.49 °
K ×1 at 0.5728 0.8804 0.1380
Mg ×1 at 0.3607 0.8937 0.6814
Mg ×1 at 0.8553 0.9268 0.5920
Mg ×1 at 0.2160 0.5356 0.1047
Mg ×1 at 0.3477 0.4258 0.5920
Mg ×1 at 0.9170 0.2195 0.1527
Mg ×1 at 0.8611 0.3976 0.6673
Mg ×1 at 0.0734 0.7673 0.3497
Mg ×1 at 0.1313 0.5778 0.8489
Mg ×1 at 0.5742 0.7444 0.4405
Mg ×1 at 0.6542 0.5470 0.9202
Mg ×1 at 0.0763 0.2476 0.4165
Mg ×1 at 0.1347 0.0669 0.9192
Mg ×1 at 0.5638 0.2793 0.3487
Mg ×1 at 0.6351 0.0947 0.8239
C ×1 at 0.0265 0.3954 0.0043
Volume 374.3 Å³ per formula unit, formation energy 48 kcal/mol

K2MgNb2C2P2O14
Space group P1 (No. 1), 23 atoms in the conventional cell
Cell: a = 5.314 Å, b = 6.474 Å, c = 9.543 Å, α = 97.14 °, β = 92.41 °, γ = 93.08 °
K ×1 at 0.7167 0.6843 0.0731
K ×1 at 0.7459 0.1094 0.7620
Mg ×1 at 0.3026 0.0278 0.2269
Nb ×1 at 0.8059 0.2414 0.3889
Nb ×1 at 0.1579 0.7144 0.6485
P ×1 at 0.6442 0.7319 0.4370
P ×1 at 0.2565 0.1904 0.5597
C ×1 at 0.8087 0.2369 0.1156
C ×1 at 0.2078 0.7791 0.9262
O ×1 at 0.2382 0.8172 0.0613
O ×1 at 0.0128 0.2164 0.1926
O ×1 at 0.6013 0.1981 0.1820
O ×1 at 0.6248 0.9125 0.3453
O ×1 at 0.7579 0.5498 0.3485
O ×1 at 0.1458 0.0705 0.4164
O ×1 at 0.3801 0.6694 0.4799
O ×1 at 0.5251 0.2743 0.5464
O ×1 at 0.8151 0.8000 0.5696
O ×1 at 0.2442 0.0516 0.6768
O ×1 at 0.0679 0.3664 0.5850
O ×1 at 0.3918 0.7306 0.8469
O ×1 at 0.9917 0.7809 0.8616
O ×1 at 0.8073 0.2989 0.9998
Volume 324.9 Å³ per formula unit, formation energy -1190 kcal/mol

K2MgNb2C2P2O14
Space group P1 (No. 1), 23 atoms in the conventional cell
Cell: a = 5.146 Å, b = 6.633 Å, c = 9.958 Å, α = 82.40 °, β = 88.95 °, γ = 89.22 °
K ×1 at 0.1488 0.2812 0.0644
K ×1 at 0.1770 0.8728 0.8025
Mg ×1 at 0.7396 0.5609 0.3363
Nb ×1 at 0.2058 0.8276 0.3498
Nb ×1 at 0.7262 0.2719 0.6638
P ×1 at 0.2399 0.3111 0.4265
P ×1 at 0.6694 0.7793 0.5818
C ×1 at 0.3554 0.7442 0.1133
C ×1 at 0.6611 0.1913 0.9194
O ×1 at 0.6306 0.1705 0.0436
O ×1 at 0.1403 0.8410 0.1320
O ×1 at 0.5066 0.7345 0.2244
O ×1 at 0.2285 0.1372 0.3405
O ×1 at 0.1134 0.4983 0.3381
O ×1 at 0.8256 0.7846 0.4443
O ×1 at 0.5267 0.3623 0.4505
O ×1 at 0.3805 0.7878 0.5488
O ×1 at 0.0908 0.2689 0.5582
O ×1 at 0.7442 0.9560 0.6546
O ×1 at 0.7442 0.5823 0.6710
O ×1 at 0.4682 0.2097 0.8315
O ×1 at 0.8891 0.2024 0.8585
O ×1 at 0.4192 0.6614 0.0150
Volume 336.9 Å³ per formula unit, formation energy -1175 kcal/mol

KMg6CO8
Space group P1 (No. 1), 16 atoms in the conventional cell
Cell: a = 4.073 Å, b = 4.076 Å, c = 11.907 Å, α = 95.18 °, β = 94.29 °, γ = 90.02 °
K ×1 at 0.1235 0.0963 0.9311
Mg ×1 at 0.0097 0.9824 0.4862
Mg ×1 at 0.5101 0.4833 0.4902
Mg ×1 at 0.5500 0.0308 0.6699
Mg ×1 at 0.4683 0.9324 0.2973
Mg ×1 at 0.0493 0.5307 0.6700
Mg ×1 at 0.9711 0.4375 0.3138
C ×1 at 0.6306 0.6577 0.0688
O ×1 at 0.0551 0.0367 0.6931
O ×1 at 0.9725 0.9374 0.3133
O ×1 at 0.5509 0.5328 0.6773
O ×1 at 0.4711 0.4361 0.3141
O ×1 at 0.4478 0.8631 0.1136
O ×1 at 0.5123 0.9853 0.4980
O ×1 at 0.6662 0.5725 0.9670
O ×1 at 0.0115 0.4851 0.4962
Volume 196.3 Å³ per formula unit, formation energy -937 kcal/mol

K3MgCPO7
Space group Pmmn (No. 59), 26 atoms in the conventional cell, origin choice 2
Cell: a = 5.571 Å, b = 6.753 Å, c = 9.332 Å
K ×2 at 0.7500 0.7500 0.4310
K ×4 at 0.2500 0.9889 0.2071
Mg ×2 at 0.7500 0.2500 0.1502
P ×2 at 0.7500 0.7500 0.0796
C ×2 at 0.7500 0.2500 0.4195
O ×2 at 0.2500 0.7500 0.4437
O ×4 at 0.9477 0.2500 0.3468
O ×4 at 0.7500 0.9354 0.1749
O ×4 at 0.5253 0.7500 0.9843
Volume 175.6 Å³ per formula unit, formation energy -742 kcal/mol

KMnC3N3
Space group P2_1/c (No. 14), 32 atoms in the conventional cell
Cell: a = 6.944 Å, b = 7.294 Å, c = 12.147 Å, β = 124.12 °
K ×4 at 0.7794 0.5749 0.2552
Mn ×2 at 0.5000 0.5000 0.5000
Mn ×2 at 0.0000 0.0000 0.5000
C ×4 at 0.7653 0.8559 0.0346
C ×4 at 0.3096 0.7204 0.4548
C ×4 at 0.6057 0.9841 0.1862
N ×4 at 0.0775 0.2341 0.9442
N ×4 at 0.8088 0.1500 0.5709
N ×4 at 0.3245 0.0283 0.7010
Volume 127.3 Å³ per formula unit, formation energy -33 kcal/mol

K2MnC4O10
Space group Cmc2_1 (No. 36), 68 atoms in the conventional cell
Cell: a = 7.550 Å, b = 11.795 Å, c = 10.202 Å
K ×8 at 0.2611 0.9061 0.7048
Mn ×4 at 0.5000 0.3256 0.9898
C ×4 at 0.5000 0.1595 0.7928
C ×4 at 0.5000 0.0895 0.9185
C ×4 at 0.5000 0.6417 0.7765
C ×4 at 0.5000 0.5719 0.9096
O ×4 at 0.5000 0.2694 0.8131
O ×4 at 0.5000 0.1143 0.6866
O ×4 at 0.5000 0.1502 0.0232
O ×4 at 0.5000 0.9862 0.9116
O ×4 at 0.5000 0.7450 0.7857
O ×4 at 0.5000 0.5816 0.6719
O ×4 at 0.5000 0.6215 0.0133
O ×4 at 0.5000 0.4628 0.8893
O ×8 at 0.2074 0.8099 0.0293
Volume 227.1 Å³ per formula unit, formation energy -526 kcal/mol